## Relaxed crystal structures (computed, ±0.05 eV/atom)

ScFe4Si2
Space group P4_2/mnm (No. 136), 14 atoms in the conventional cell
Cell: a = 6.890 Å, c = 3.783 Å
Sc ×2 at 0.0000 0.0000 0.0000; neighbours 6 Si at 2.77–2.83 Å, 12 Fe at 2.98–3.14 Å, 2 Sc at 3.78 Å
Fe ×8 at 0.0932 0.6490 0.5000; neighbours 4 Si at 2.32–3.10 Å, 6 Fe at 2.42–2.55 Å, 3 Sc at 2.98–3.14 Å
Si ×4 at 0.2156 0.2156 0.5000; neighbours 8 Fe at 2.32–3.10 Å, 3 Sc at 2.77–2.83 Å
Volume 89.8 Å³ per formula unit, formation energy -0.410 eV/atom
Same arrangement of atoms: TmFe4Ge2, LuFe4Ge2, ZrFe4Si2

---

ScFe6Sn6
Space group P6/mmm (No. 191), 13 atoms in the conventional cell
Cell: a = 5.338 Å, c = 8.823 Å
Sc ×1 at 0.0000 0.0000 0.0000; neighbours 8 Sn at 2.94–3.08 Å, 12 Fe at 3.44 Å
Fe ×6 at 0.5000 0.5000 0.7534; neighbours 6 Sn at 2.67–2.78 Å, 4 Fe at 2.67 Å, 2 Sc at 3.44 Å
Sn ×2 at 0.6667 0.3333 0.0000; neighbours 6 Fe at 2.67 Å, 3 Sn at 3.08 Å, 3 Sc at 3.08 Å
Sn ×2 at 0.6667 0.3333 0.5000; neighbours 6 Fe at 2.72 Å, 9 Sn at 3.08–3.42 Å
Sn ×2 at 0.0000 0.0000 0.6672; neighbours 6 Fe at 2.78 Å, 1 Sc at 2.94 Å, 7 Sn at 2.95–3.42 Å
Volume 217.7 Å³ per formula unit, formation energy -0.142 eV/atom
Same arrangement of atoms: ScMn6Sn6, LuFe6Sn6, HfMn6Sn6, ZrFe6Sn6

---

ScTaFe2
Space group Fm-3m (No. 225), 16 atoms in the conventional cell
Cell: a = 6.145 Å
Sc ×4 at 0.0000 0.5000 0.0000; neighbours 8 Fe at 2.66 Å, 6 Ta at 3.07 Å
Ta ×4 at 0.0000 0.0000 0.0000; neighbours 8 Fe at 2.66 Å, 6 Sc at 3.07 Å
Fe ×8 at 0.2500 0.7500 0.7500; neighbours 4 Sc at 2.66 Å, 4 Ta at 2.66 Å, 6 Fe at 3.07 Å
Volume 58.0 Å³ per formula unit, formation energy -0.157 eV/atom
Same arrangement of atoms: LiYAu2, Y2RhPd, LiIrGa2, TiFe2In

---

ScTi2Fe6
Space group P3m1 (No. 156), 36 atoms in the conventional cell
Cell: a = 4.865 Å, c = 23.720 Å
Sc ×1 at 0.3333 0.6667 0.8110; neighbours 12 Fe at 2.86–2.92 Å, 1 Ti at 2.99 Å, 3 Sc at 3.00 Å
Sc ×1 at 0.3333 0.6667 0.4785; neighbours 12 Fe at 2.85 Å, 4 Ti at 2.99 Å
Sc ×1 at 0.3333 0.6667 0.1466; neighbours 12 Fe at 2.85 Å, 4 Ti at 2.99 Å
Sc ×1 at 0.0000 0.0000 0.8554; neighbours 12 Fe at 2.86–2.92 Å, 1 Ti at 2.99 Å, 3 Sc at 3.00 Å
Ti ×1 at 0.0000 0.0000 0.5213; neighbours 12 Fe at 2.84–2.87 Å, 1 Ti at 2.93 Å, 3 Sc at 2.99 Å
Ti ×1 at 0.0000 0.0000 0.1893; neighbours 12 Fe at 2.84–2.87 Å, 1 Ti at 2.94 Å, 3 Sc at 2.99 Å
Ti ×1 at 0.0000 0.0000 0.9816; neighbours 12 Fe at 2.78–2.85 Å, 3 Ti at 2.96 Å, 1 Sc at 2.99 Å
Ti ×1 at 0.0000 0.0000 0.6450; neighbours 12 Fe at 2.79–2.85 Å, 4 Ti at 2.93–2.96 Å
Ti ×1 at 0.0000 0.0000 0.3131; neighbours 12 Fe at 2.79–2.85 Å, 4 Ti at 2.94–2.96 Å
Ti ×1 at 0.3333 0.6667 0.6848; neighbours 12 Fe at 2.78–2.85 Å, 3 Ti at 2.96 Å, 1 Sc at 2.99 Å
Ti ×1 at 0.3333 0.6667 0.3526; neighbours 12 Fe at 2.77–2.85 Å, 3 Ti at 2.96 Å, 1 Sc at 2.99 Å
Ti ×1 at 0.3333 0.6667 0.0207; neighbours 12 Fe at 2.77–2.85 Å, 3 Ti at 2.96 Å, 1 Sc at 2.99 Å
Fe ×1 at 0.6667 0.3333 0.8332; neighbours 6 Fe at 2.49 Å, 6 Sc at 2.86 Å
Fe ×1 at 0.6667 0.3333 0.4996; neighbours 6 Fe at 2.45 Å, 3 Sc at 2.85 Å, 3 Ti at 2.86 Å
Fe ×1 at 0.6667 0.3333 0.1676; neighbours 6 Fe at 2.45 Å, 3 Sc at 2.85 Å, 3 Ti at 2.86 Å
Fe ×1 at 0.6667 0.3333 0.0014; neighbours 6 Fe at 2.41 Å, 6 Ti at 2.85 Å
Fe ×1 at 0.6667 0.3333 0.6652; neighbours 6 Fe at 2.40 Å, 6 Ti at 2.85 Å
Fe ×1 at 0.6667 0.3333 0.3334; neighbours 6 Fe at 2.41 Å, 6 Ti at 2.85 Å
Fe ×3 at 0.3289 0.1645 0.7469; neighbours 6 Fe at 2.40–2.49 Å, 3 Ti at 2.79–2.84 Å, 3 Sc at 2.87–2.92 Å
Fe ×3 at 0.3281 0.1641 0.4152; neighbours 6 Fe at 2.39–2.47 Å, 4 Ti at 2.79–2.87 Å, 2 Sc at 2.86 Å
Fe ×3 at 0.3282 0.1641 0.0833; neighbours 6 Fe at 2.40–2.47 Å, 4 Ti at 2.78–2.87 Å, 2 Sc at 2.86 Å
Fe ×3 at 0.0042 0.5021 0.9194; neighbours 6 Fe at 2.40–2.49 Å, 3 Ti at 2.77–2.84 Å, 3 Sc at 2.87–2.92 Å
Fe ×3 at 0.0041 0.5021 0.5835; neighbours 6 Fe at 2.40–2.46 Å, 5 Ti at 2.78–2.84 Å, 1 Sc at 2.85 Å
Fe ×3 at 0.0041 0.5021 0.2515; neighbours 6 Fe at 2.40–2.46 Å, 5 Ti at 2.77–2.84 Å, 1 Sc at 2.85 Å
Volume 121.6 Å³ per formula unit, formation energy -0.219 eV/atom